Relaxed crystal structures (computed, ±0.05 eV/atom)

### MgLuIn
Space group P-62m (No. 189), 9 atoms in the conventional cell
Cell: a = 7.355 Å, c = 4.570 Å
Lu ×3 at 0.5638 0.0000 0.0000
Mg ×3 at 0.2420 0.0000 0.5000
In ×2 at 0.3333 0.6667 0.5000
In ×1 at 0.0000 0.0000 0.0000
Volume 71.4 Å³ per formula unit, formation energy -0.417 eV/atom
Same arrangement of atoms: PuNiGa, LiSmGe, MgTbGa, MgPrGa

### CoAsS
Space group Pca2_1 (No. 29), 12 atoms in the conventional cell
Cell: a = 5.547 Å, b = 5.554 Å, c = 5.541 Å
Co ×4 at 0.9952 0.7412 0.5016
As ×4 at 0.3808 0.8696 0.3844
S ×4 at 0.6177 0.6308 0.6210
Volume 42.7 Å³ per formula unit, formation energy -0.565 eV/atom

### Cu2AlAsO12
Space group P1 (No. 1), 32 atoms in the conventional cell
Cell: a = 6.913 Å, b = 8.317 Å, c = 8.323 Å, α = 82.82 °, β = 70.97 °, γ = 70.92 °
Al ×1 at 0.5336 0.9295 0.5256
Al ×1 at 0.0340 0.5258 0.9294
Cu ×1 at 0.1811 0.4546 0.2585
Cu ×1 at 0.4137 0.5897 0.6388
Cu ×1 at 0.9136 0.6397 0.5897
Cu ×1 at 0.6818 0.2583 0.4550
As ×1 at 0.2128 0.2866 0.6533
As ×1 at 0.7131 0.6538 0.2860
O ×1 at 0.2767 0.0831 0.6074
O ×1 at 0.0273 0.3385 0.8410
O ×1 at 0.5272 0.8416 0.3381
O ×1 at 0.7771 0.6089 0.0824
O ×1 at 0.1136 0.4102 0.5018
O ×1 at 0.4321 0.3393 0.6475
O ×1 at 0.9323 0.6484 0.3387
O ×1 at 0.6146 0.5018 0.4091
O ×1 at 0.9995 0.2007 0.2976
O ×1 at 0.3875 0.7348 0.9969
O ×1 at 0.8872 0.9975 0.7374
O ×1 at 0.4994 0.2955 0.2026
O ×1 at 0.2225 0.4635 0.0345
O ×1 at 0.5859 0.7371 0.6437
O ×1 at 0.0863 0.6441 0.7371
O ×1 at 0.7226 0.0341 0.4654
O ×1 at 0.9159 0.9176 0.0714
O ×1 at 0.4954 0.0258 0.0257
O ×1 at 0.0077 0.0233 0.0218
O ×1 at 0.4255 0.0656 0.9068
O ×1 at 0.3231 0.7307 0.1498
O ×1 at 0.1163 0.0593 0.3132
O ×1 at 0.6178 0.3099 0.0618
O ×1 at 0.8229 0.1505 0.7320
Volume 213.7 Å³ per formula unit, formation energy -0.898 eV/atom

### LiLuHg2
Space group Fm-3m (No. 225), 16 atoms in the conventional cell
Cell: a = 6.887 Å
Li ×4 at 0.5000 0.0000 0.5000
Lu ×4 at 0.5000 0.5000 0.5000
Hg ×8 at 0.7500 0.7500 0.7500
Volume 81.7 Å³ per formula unit, formation energy -0.507 eV/atom
Same arrangement of atoms: YHoAl2, YLuCd2, YbPmZn2, ZrNi2Sn

### CaCrGe2O6
Space group P2_1/c (No. 14), 40 atoms in the conventional cell
Cell: a = 10.212 Å, b = 9.246 Å, c = 5.215 Å, β = 104.56 °
Ca ×4 at 0.7832 0.4499 0.3072
Cr ×4 at 0.7300 0.6601 0.7537
Ge ×4 at 0.5497 0.3486 0.7130
Ge ×4 at 0.9891 0.3512 0.8942
O ×4 at 0.8996 0.2488 0.5866
O ×4 at 0.6014 0.3067 0.4186
O ×4 at 0.9333 0.9775 0.2622
O ×4 at 0.6489 0.0160 0.3787
O ×4 at 0.3759 0.3661 0.6256
O ×4 at 0.1555 0.3231 0.8687
Volume 119.1 Å³ per formula unit, formation energy -2.305 eV/atom

### LiCuPO4
Space group Pna2_1 (No. 33), 28 atoms in the conventional cell
Cell: a = 9.353 Å, b = 6.799 Å, c = 5.018 Å
Li ×4 at 0.3169 0.5285 0.2504
Cu ×4 at 0.3838 0.0232 0.1845
P ×4 at 0.4071 0.7391 0.7617
O ×4 at 0.4325 0.3003 0.2228
O ×4 at 0.3673 0.7557 0.0584
O ×4 at 0.3170 0.5822 0.6270
O ×4 at 0.3899 0.9498 0.6411
Volume 79.8 Å³ per formula unit, formation energy -2.114 eV/atom

### Cu2NO6
Space group P2_1/m (No. 11), 18 atoms in the conventional cell
Cell: a = 5.480 Å, b = 5.674 Å, c = 7.356 Å, β = 109.13 °
Cu ×2 at 0.5000 0.5000 0.0000
Cu ×2 at 0.9918 0.7500 0.9920
N ×2 at 0.6714 0.7500 0.4391
O ×2 at 0.5077 0.7500 0.8514
O ×4 at 0.1442 0.4993 0.9085
O ×2 at 0.4962 0.7500 0.2800
O ×4 at 0.7583 0.5630 0.5192
Volume 108.1 Å³ per formula unit, formation energy -0.176 eV/atom

### PmAu2Zn
Space group Fm-3m (No. 225), 16 atoms in the conventional cell
Cell: a = 6.840 Å
Pm ×4 at 0.0000 0.0000 0.0000
Zn ×4 at 0.5000 0.5000 0.5000
Au ×8 at 0.2500 0.2500 0.7500
Volume 80.0 Å³ per formula unit, formation energy -0.568 eV/atom
Same arrangement of atoms: Mg2CeAg

* * *

Relaxed crystal structures (±5 kJ/mol per atom)

### Mo2NS4
Space group I4/m (No. 87), 14 atoms in the conventional cell
Cell: a = 7.921 Å, c = 5.669 Å
Mo ×4 at 0.0000 0.5000 0.7500; neighbours 4 S at 2.27 Å, 2 Mo at 2.83 Å
S ×8 at 0.8773 0.6872 0.5000; neighbours 2 Mo at 2.27 Å
N ×2 at 0.5000 0.5000 0.5000
Volume 177.8 Å³ per formula unit, formation energy 271 kJ/mol

### Y2RuPt
Space group Fm-3m (No. 225), 16 atoms in the conventional cell
Cell: a = 6.826 Å
Y ×8 at 0.2500 0.2500 0.2500; neighbours 4 Pt at 2.96 Å, 4 Ru at 2.96 Å, 6 Y at 3.41 Å
Ru ×4 at 0.5000 0.5000 0.0000; neighbours 8 Y at 2.96 Å, 6 Pt at 3.41 Å
Pt ×4 at 0.0000 0.0000 0.5000; neighbours 8 Y at 2.96 Å, 6 Ru at 3.41 Å
Volume 79.5 Å³ per formula unit, formation energy -286 kJ/mol
Same arrangement of atoms: Li2ZnCd, MgScCd2, Ti2ReIr, Rh2NiSn

### BaCaTbSnO6
Space group P4_2 (No. 77), 40 atoms in the conventional cell
Cell: a = 8.226 Å, c = 8.213 Å
Ba ×2 at 0.5000 0.5000 0.9807; neighbours 12 O at 2.61–3.51 Å
Ba ×2 at 0.0000 0.0000 0.5137; neighbours 12 O at 2.66–3.50 Å
Ca ×2 at 0.5000 0.0000 0.4994; neighbours 8 O at 2.40–2.92 Å
Ca ×2 at 0.0000 0.5000 0.5480; neighbours 8 O at 2.43–2.97 Å
Tb ×4 at 0.7545 0.7463 0.2509; neighbours 6 O at 2.12–2.19 Å
Sn ×4 at 0.2513 0.2483 0.7506; neighbours 6 O at 2.04–2.09 Å
O ×4 at 0.4953 0.7911 0.2925; neighbours 1 Sn at 2.09 Å, 1 Tb at 2.19 Å, 2 Ca at 2.42–2.64 Å, 2 Ba at 2.85–3.51 Å
O ×4 at 0.5057 0.7169 0.7134; neighbours 1 Sn at 2.04 Å, 1 Tb at 2.12 Å, 2 Ba at 2.61–2.83 Å, 1 Ca at 2.92 Å
O ×4 at 0.7067 0.7923 0.9944; neighbours 1 Sn at 2.06 Å, 1 Tb at 2.18 Å, 1 Ca at 2.45 Å, 2 Ba at 2.95 Å
O ×4 at 0.2942 0.7935 0.0047; neighbours 1 Sn at 2.09 Å, 1 Tb at 2.13 Å, 1 Ca at 2.43 Å, 2 Ba at 2.96 Å
O ×4 at 0.0061 0.7172 0.1947; neighbours 1 Sn at 2.06 Å, 1 Tb at 2.13 Å, 1 Ca at 2.40 Å, 2 Ba at 2.76–3.50 Å
O ×4 at 0.9960 0.7782 0.7781; neighbours 1 Sn at 2.06 Å, 1 Tb at 2.14 Å, 2 Ba at 2.66–2.84 Å, 2 Ca at 2.92–2.97 Å
Volume 138.9 Å³ per formula unit, formation energy -2850 kJ/mol
Same arrangement of atoms: BaCaGdSbO6, KSmEuWO6, KCaEuWO6, KSmEuSbO6

### ErRh5
Space group P6/mmm (No. 191), 6 atoms in the conventional cell
Cell: a = 5.140 Å, c = 4.294 Å
Er ×1 at 0.0000 0.0000 0.0000; neighbours 18 Rh at 2.97–3.35 Å, 2 Er at 4.29 Å
Rh ×3 at 0.5000 0.5000 0.5000; neighbours 8 Rh at 2.57–2.61 Å, 4 Er at 3.35 Å
Rh ×2 at 0.6667 0.3333 0.0000; neighbours 9 Rh at 2.61–2.97 Å, 3 Er at 2.97 Å
Volume 98.2 Å³ per formula unit, formation energy -138 kJ/mol
Same arrangement of atoms: ScNi5, BaAu5, ErZn5, CeCu5